# LiSi5O10 polymorphs (computed, ±7 meV/atom)

A) Pmm2, 282.2 Å³ per formula unit, relative energy 0 meV/atom; a = 6.943 Å, b = 6.943 Å, c = 5.855 Å
   Li: 2 O at 1.95 Å
   Si: 4 O at 1.59–1.85 Å
   O: 2 Si at 1.59–1.85 Å, 0 to 1 Li at 1.95 Å
B) P-4m2, 304.0 Å³ per formula unit, relative energy 8 meV/atom; a = 6.895 Å, c = 6.395 Å
   Si: 4 O at 1.59–1.61 Å
   O: 2 Si at 1.59–1.61 Å

# LiSi6O12 polymorphs

1) P1, 246.3 Å³ per formula unit, energy above the lowest 0 meV/atom; a = 5.136 Å, b = 7.324 Å, c = 7.412 Å, α = 73.9 °, β = 71.2 °, γ = 72.1 °
   Li: 4 O at 1.89–2.15 Å
   Si: 4 O at 1.60–1.74 Å
   O: 2 Si at 1.60–1.74 Å, 0 to 1 Li at 1.89–2.15 Å
2) P1, 225.3 Å³ per formula unit, energy above the lowest 7 meV/atom; a = 5.014 Å, b = 7.030 Å, c = 7.294 Å, α = 98.1 °, β = 108.8 °, γ = 106.7 °
   Li: 4 O at 1.84–2.05 Å
   Si: 4 O at 1.59–1.78 Å
   O: 2 Si at 1.59–1.78 Å, 0 to 1 Li at 1.84–2.05 Å
3) P1, 228.4 Å³ per formula unit, energy above the lowest 8 meV/atom; a = 5.010 Å, b = 7.238 Å, c = 7.330 Å, α = 99.9 °, β = 106.8 °, γ = 109.8 °
   Li: 4 O at 1.91–2.09 Å
   Si: 4 O at 1.60–1.77 Å
   O: 2 Si at 1.60–1.77 Å, 0 to 1 Li at 1.91–2.09 Å

# LiSm4Mn2Ti2O12 polymorphs (±14 kJ/mol)

a) P1, 249.1 Å³ per formula unit, relative energy 25.0 kJ/mol; a = 5.454 Å, b = 5.758 Å, c = 7.945 Å, α = 89.2 °, β = 87.2 °, γ = 89.0 °
   Li: 4 O at 1.79–1.98 Å
   Sm: 8 to 9 O at 2.27–3.29 Å
   Ti: 6 O at 1.92–2.18 Å
   Mn: 6 O at 2.05–2.58 Å
   O: 0 to 1 Li at 1.79–1.98 Å, 1 Ti at 1.92–2.18 Å, 2 to 3 Sm at 2.27–3.29 Å, 1 Mn at 2.05–2.58 Å
b) P1, 248.8 Å³ per formula unit, relative energy 0.0 kJ/mol; a = 5.399 Å, b = 5.956 Å, c = 7.740 Å, α = 89.3 °, β = 89.7 °, γ = 88.7 °
   Li: 4 O at 1.80–1.86 Å
   Sm: 8 to 9 O at 2.27–3.14 Å
   Ti: 6 O at 1.82–2.45 Å
   Mn: 6 O at 2.06–2.32 Å
   O: 0 to 1 Li at 1.80–1.86 Å, 1 Ti at 1.82–2.45 Å, 1 Mn at 2.06–2.32 Å, 2 to 3 Sm at 2.27–3.14 Å

# LiSm4Mo4O14 polymorphs (±15 kJ/mol)

a) R3m, 282.3 Å³ per formula unit, relative energy 0.0 kJ/mol; a = 7.403 Å, c = 17.842 Å
   Li: 4 O at 1.89–2.26 Å
   Sm: 8 O at 2.22–2.60 Å
   Mo: 6 O at 2.01–2.08 Å
   O: 0 to 1 Li at 1.89–2.26 Å, 0 to 2 Mo at 2.01–2.08 Å, 2 to 4 Sm at 2.22–2.60 Å
b) F-43m, 275.8 Å³ per formula unit, relative energy 3.3 kJ/mol; a = 10.333 Å
   Li: 6 O at 2.07 Å
   Sm: 8 O at 2.23–2.57 Å
   Mo: 6 O at 2.00–2.11 Å
   O: 0 to 2 Mo at 2.00–2.11 Å, 2 to 4 Sm at 2.23–2.57 Å, 0 to 1 Li at 2.07 Å

# LiSmW2O8 polymorphs (±1.9 kcal/mol)

A) P-1, 150.1 Å³ per formula unit, relative energy 0.0 kcal/mol
   Li: 4 O at 1.91–2.33 Å
   Sm: 8 O at 2.34–2.54 Å
   W: 6 O at 1.75–2.27 Å
   O: 1 to 3 W at 1.75–2.27 Å, 0 to 1 Li at 1.91–2.33 Å, 0 to 2 Sm at 2.34–2.54 Å
B) I-4, 149.4 Å³ per formula unit, relative energy 8.5 kcal/mol
   Li: 8 O at 2.39–2.44 Å
   Sm: 8 O at 2.38–2.42 Å
   W: 8 O at 1.79–2.84 Å
   O: 2 W at 1.79–2.84 Å, 1 Sm at 2.38–2.42 Å, 1 Li at 2.39–2.44 Å

# LiSn polymorphs (±1.3 kJ/mol)

a) I4_1/amd, 40.9 Å³ per formula unit, relative energy 0.9 kJ/mol; a = 4.377 Å, c = 25.609 Å; origin choice 2
   Li (0.000, 0.250, 0.538): 4 Li at 2.92–3.13 Å, 8 Sn at 3.06–3.13 Å
   Li (0.000, 0.750, 0.625): 8 Sn at 2.99–3.10 Å, 4 Li at 3.13 Å
   Sn (0.500, 0.250, 0.625): 4 Sn at 2.99 Å, 8 Li at 3.10–3.13 Å
   Sn (0.000, 0.250, 0.704): 8 Li at 2.99–3.10 Å, 4 Sn at 2.99–3.20 Å
b) P2/m, 39.9 Å³ per formula unit, relative energy 0.0 kJ/mol; a = 5.140 Å, b = 3.147 Å, c = 7.655 Å, β = 104.9 °
   Li (0.725, 0.500, 0.673): 8 Sn at 2.95–3.08 Å, 4 Li at 3.01–3.15 Å
   Li (0.500, 0.500, 0.000): 8 Sn at 3.01–3.05 Å, 4 Li at 3.01–3.15 Å
   Sn (0.764, 0.000, 0.340): 8 Li at 2.95–3.08 Å, 4 Sn at 2.97–3.15 Å
   Sn (0.000, 0.000, 0.000): 8 Li at 2.99–3.01 Å, 4 Sn at 3.14 Å